Relaxed crystal structures (calculated, from a machine-learned potential, ±0.03 eV/atom)

Ba4Pb3BiO12
Space group P2/m (No. 10), 20 atoms in the conventional cell
Cell: a = 6.076 Å, b = 6.025 Å, c = 8.508 Å, β = 90.04 °
Ba ×2 at 0.5019 0.0000 0.7536; neighbours 12 O at 2.73–3.35 Å
Ba ×2 at 0.0034 0.5000 0.2462; neighbours 12 O at 2.73–3.34 Å
Bi ×1 at 0.5000 0.5000 0.5000; neighbours 6 O at 2.12 Å
Pb ×1 at 0.0000 0.0000 0.5000; neighbours 6 O at 2.15–2.18 Å
Pb ×1 at 0.5000 0.5000 0.0000; neighbours 6 O at 2.15–2.18 Å
Pb ×1 at 0.0000 0.0000 0.0000; neighbours 6 O at 2.16 Å
O ×2 at 0.0532 0.0000 0.7493; neighbours 2 Pb at 2.15 Å, 4 Ba at 2.73–3.35 Å
O ×2 at 0.5535 0.5000 0.2536; neighbours 1 Bi at 2.12 Å, 1 Pb at 2.18 Å, 4 Ba at 2.73–3.34 Å
O ×4 at 0.2540 0.7468 0.4714; neighbours 1 Bi at 2.12 Å, 1 Pb at 2.18 Å, 4 Ba at 2.86–3.23 Å
O ×4 at 0.7493 0.2506 0.9718; neighbours 2 Pb at 2.15 Å, 4 Ba at 2.82–3.18 Å
Volume 311.5 Å³ per formula unit, formation energy −1.978 eV/atom

---

Ba5Pb4BiO15
Space group C2/m (No. 12), 100 atoms in the conventional cell
Cell: a = 42.945 Å, b = 6.018 Å, c = 6.067 Å, β = 98.12 °
Ba ×4 at 0.3514 0.0000 0.8541; neighbours 12 O at 2.75–3.32 Å
Ba ×4 at 0.0496 0.5000 0.0539; neighbours 12 O at 2.70–3.37 Å
Ba ×4 at 0.4504 0.5000 0.4549; neighbours 12 O at 2.70–3.36 Å
Ba ×4 at 0.2501 0.5000 0.2505; neighbours 12 O at 2.76–3.31 Å
Ba ×4 at 0.1486 0.0000 0.6491; neighbours 12 O at 2.73–3.34 Å
Bi ×4 at 0.3001 0.0000 0.3014; neighbours 6 O at 2.10–2.13 Å
Pb ×4 at 0.0996 0.0000 0.0976; neighbours 6 O at 2.14–2.17 Å
Pb ×2 at 0.0000 0.5000 0.5000; neighbours 6 O at 2.15 Å
Pb ×4 at 0.4006 0.0000 0.3997; neighbours 6 O at 2.14–2.21 Å
Pb ×4 at 0.3004 0.5000 0.8001; neighbours 6 O at 2.12–2.18 Å
Pb ×2 at 0.5000 0.5000 0.0000; neighbours 6 O at 2.15 Å
O ×8 at 0.3934 0.7503 0.1446; neighbours 2 Pb at 2.15 Å, 4 Ba at 2.78–3.25 Å
O ×8 at 0.0952 0.2506 0.3449; neighbours 2 Pb at 2.15 Å, 4 Ba at 2.87–3.12 Å
O ×8 at 0.4935 0.2500 0.7436; neighbours 2 Pb at 2.15 Å, 4 Ba at 2.80–3.22 Å
O ×8 at 0.2941 0.2469 0.5412; neighbours 1 Bi at 2.12 Å, 1 Pb at 2.18 Å, 4 Ba at 2.84–3.25 Å
O ×8 at 0.1956 0.7473 0.9411; neighbours 1 Bi at 2.12 Å, 1 Pb at 2.18 Å, 4 Ba at 2.92–3.16 Å
O ×4 at 0.3491 0.0000 0.3994; neighbours 1 Bi at 2.10 Å, 1 Pb at 2.21 Å, 4 Ba at 2.75–3.32 Å
O ×4 at 0.2496 0.5000 0.7956; neighbours 1 Bi at 2.13 Å, 1 Pb at 2.18 Å, 4 Ba at 2.76–3.31 Å
O ×4 at 0.1502 0.0000 0.2010; neighbours 2 Pb at 2.12–2.17 Å, 4 Ba at 2.73–3.34 Å
O ×4 at 0.0498 0.5000 0.6088; neighbours 2 Pb at 2.14 Å, 4 Ba at 2.70–3.37 Å
O ×4 at 0.4500 0.5000 0.0087; neighbours 2 Pb at 2.14–2.15 Å, 4 Ba at 2.70–3.36 Å
Volume 388.1 Å³ per formula unit, formation energy −1.976 eV/atom

---

Ba2PrBiO6
Space group Fm-3m (No. 225), 40 atoms in the conventional cell
Cell: a = 8.714 Å
Ba ×8 at 0.2500 0.2500 0.2500; neighbours 12 O at 3.08 Å
Pr ×4 at 0.5000 0.0000 0.0000; neighbours 6 O at 2.28 Å
Bi ×4 at 0.0000 0.0000 0.0000; neighbours 6 O at 2.07 Å
O ×24 at 0.2380 0.0000 0.0000; neighbours 1 Bi at 2.07 Å, 1 Pr at 2.28 Å, 4 Ba at 3.08 Å
Volume 165.4 Å³ per formula unit, formation energy −2.637 eV/atom
Same arrangement of atoms: Ba2GdNbO6, K2NaVF6, Ba2SmOsO6, Rb2TbAuCl6